MAs, M = Pr, Sm, Gd, Tb, Dy, Er, Yb and Lu, space group Fm-3m (No. 225) (calculated, from a machine-learned potential, ±1.2 kcal/mol per atom)

PrAs: a 6.001 Å; energy of formation -80 kcal/mol. SmAs: a 5.895 Å; energy of formation -79 kcal/mol. GdAs: a 5.837 Å; energy of formation -80 kcal/mol. TbAs: a 5.798 Å; energy of formation -80 kcal/mol. DyAs: a 5.780 Å; energy of formation -81 kcal/mol. ErAs: a 5.734 Å; energy of formation -81 kcal/mol. YbAs: a 5.704 Å; energy of formation -63 kcal/mol. LuAs: a 5.660 Å; energy of formation -78 kcal/mol.

* * *

LAs, L = Th, U, Np and Pu, space group Fm-3m (No. 225) (±6 kJ/mol per atom)

| compound | a (Å) | volume per formula unit (Å³) | L–As distance (Å) | formation energy from the elements (kJ/mol) |
| --- | --- | --- | --- | --- |
| ThAs | 5.954 | 52.8 | 2.98 | -308 |
| UAs | 5.794 | 48.6 | 2.90 | -226 |
| NpAs | 5.839 | 49.8 | 2.92 | -245 |
| PuAs | 5.840 | 49.8 | 2.92 | -280 |

* * *

QAsO4, Q = La, Pr, Sm, Eu, Gd, Dy, Ho, Er and Lu, space group I4_1/amd (No. 141) (±3 kJ/mol per atom)

| compound | a (Å) | c (Å) | volume per formula unit (Å³) | Q–O distance (Å) | energy of formation (kJ/mol) |
| --- | --- | --- | --- | --- | --- |
| LaAsO4 | 7.363 | 6.536 | 88.6 | 2.45 | -1569 |
| PrAsO4 | 7.265 | 6.455 | 85.2 | 2.40 | -1557 |
| SmAsO4 | 7.176 | 6.372 | 82.0 | 2.36 | -1560 |
| EuAsO4 | 7.147 | 6.354 | 81.1 | 2.34 | -1475 |
| GdAsO4 | 7.119 | 6.334 | 80.3 | 2.33 | -1568 |
| DyAsO4 | 7.060 | 6.287 | 78.4 | 2.30 | -1580 |
| HoAsO4 | 7.035 | 6.265 | 77.5 | 2.29 | -1586 |
| ErAsO4 | 7.013 | 6.248 | 76.8 | 2.28 | -1591 |
| LuAsO4 | 6.934 | 6.207 | 74.6 | 2.25 | -1581 |